# MgTiN2 polymorphs (calculated, from a machine-learned potential, ±3 kJ/mol)

1) Pnma, 45.5 Å³ per formula unit, energy above the lowest 28.1 kJ/mol; a = 6.064 Å, b = 4.251 Å, c = 7.068 Å
   Mg (0.084, 0.250, 0.380): 5 N at 2.10–2.13 Å
   Ti (0.077, 0.250, 0.872): 5 N at 1.92–2.13 Å
   N (0.071, 0.750, 0.888): 3 Ti at 1.92–2.13 Å, 2 Mg at 2.10–2.12 Å
   N (0.097, 0.750, 0.360): 2 Ti at 1.95–1.98 Å, 3 Mg at 2.13 Å
2) R-3m, 38.8 Å³ per formula unit, energy above the lowest 0.0 kJ/mol; a = 3.003 Å, c = 14.914 Å
   Mg (0.667, 0.333, 0.833): 6 N at 2.19 Å
   Ti (0.000, 0.000, 0.000): 6 N at 2.08 Å
   N (0.333, 0.667, 0.923): 3 Ti at 2.08 Å, 3 Mg at 2.19 Å


# MgTiP2O7 polymorphs (±7 meV/atom)

1) P2_1/c, 124.1 Å³ per formula unit, relative energy 0 meV/atom; a = 7.023 Å, b = 8.481 Å, c = 9.046 Å, β = 112.9 °
   Mg: 5 O at 1.96–2.06 Å
   Ti: 6 O at 2.17–2.23 Å
   P: 4 O at 1.49–1.61 Å
   O: 1 to 2 P at 1.49–1.61 Å, 0 to 1 Mg at 1.96–2.06 Å, 0 to 2 Ti at 2.17–2.23 Å
2) P-1, 119.6 Å³ per formula unit, relative energy 5 meV/atom; a = 5.303 Å, b = 6.550 Å, c = 7.328 Å, α = 80.0 °, β = 83.9 °, γ = 72.9 °
   Mg: 6 O at 2.06–2.12 Å
   Ti: 6 O at 2.14–2.47 Å
   P: 4 O at 1.51–1.59 Å
   O: 1 to 2 P at 1.51–1.59 Å, 0 to 2 Mg at 2.06–2.12 Å, 0 to 2 Ti at 2.14–2.47 Å
3) P-1, 119.4 Å³ per formula unit, relative energy 32 meV/atom; a = 6.302 Å, b = 6.581 Å, c = 6.642 Å, α = 91.3 °, β = 118.2 °, γ = 98.2 °
   Mg: 5 O at 2.07–2.14 Å
   Ti: 7 O at 2.10–2.53 Å
   P: 4 O at 1.49–1.64 Å
   O: 1 to 2 P at 1.49–1.64 Å, 0 to 2 Ti at 2.10–2.53 Å, 0 to 2 Mg at 2.07–2.14 Å


# MgTiS2 polymorphs (±0.6 kcal/mol)

1) Cm, 75.4 Å³ per formula unit, energy above the lowest 17.1 kcal/mol
   Mg: 4 S at 2.34–2.44 Å
   Ti: 6 S at 2.49–2.66 Å
   S: 1 Mg at 2.34 Å, 3 Ti at 2.49 Å
   S: 3 Mg at 2.44 Å, 3 Ti at 2.66 Å

2) P-3m1, 65.5 Å³ per formula unit, energy above the lowest 0.0 kcal/mol
   Mg: 6 S at 2.55 Å
   Ti: 6 S at 2.54 Å
   S: 3 Ti at 2.54 Å, 3 Mg at 2.55 Å

3) R3m, 66.3 Å³ per formula unit, energy above the lowest 10.2 kcal/mol
   Mg: 6 S at 2.58–2.61 Å
   Ti: 6 S at 2.52 Å
   S: 3 Ti at 2.53 Å, 3 Mg at 2.58 Å
   S: 3 Ti at 2.52 Å, 3 Mg at 2.61 Å